## Relaxed crystal structures (calculated, ±0.05 eV per atom)

KAuN12
Space group C2/c (No. 15), 56 atoms in the conventional cell
Cell: a = 10.442 Å, b = 10.311 Å, c = 7.572 Å, β = 91.01 °
K ×4 at 0.0000 0.0827 0.7500; neighbours 10 N at 2.83–3.12 Å
Au ×4 at 0.0000 0.4902 0.7500; neighbours 4 N at 2.02–2.04 Å
N ×8 at 0.1398 0.6196 0.8083; neighbours 1 N at 1.21 Å, 1 Au at 2.02 Å
N ×8 at 0.3172 0.4016 0.9556; neighbours 1 N at 1.14 Å, 2 K at 2.91–3.11 Å
N ×8 at 0.1110 0.7244 0.8693; neighbours 2 N at 1.15–1.21 Å
N ×8 at 0.7781 0.3768 0.6130; neighbours 2 N at 1.14–1.22 Å
N ×8 at 0.1228 0.3432 0.8134; neighbours 1 N at 1.22 Å, 1 Au at 2.04 Å, 1 K at 3.01 Å
N ×8 at 0.0958 0.8263 0.9253; neighbours 1 N at 1.15 Å, 2 K at 2.83–3.12 Å
Volume 203.8 Å³ per formula unit, formation energy 10.07 eV per formula unit

---

NaFe2Mo3O12
Space group P1 (No. 1), 36 atoms in the conventional cell
Cell: a = 6.785 Å, b = 6.860 Å, c = 11.660 Å, α = 75.71 °, β = 75.24 °, γ = 88.11 °
Na ×1 at 0.1871 0.5956 0.8520; neighbours 8 O at 2.31–2.97 Å
Na ×1 at 0.8122 0.3985 0.1429; neighbours 8 O at 2.29–2.99 Å
Fe ×1 at 0.6834 0.7059 0.5941; neighbours 6 O at 1.98–2.04 Å
Fe ×1 at 0.3261 0.6926 0.1921; neighbours 6 O at 1.97–2.10 Å
Fe ×1 at 0.3128 0.2978 0.4073; neighbours 6 O at 1.97–2.12 Å
Fe ×1 at 0.6799 0.3114 0.8066; neighbours 6 O at 1.99–2.20 Å
Mo ×1 at 0.7476 0.2473 0.5006; neighbours 4 O at 1.74–1.81 Å
Mo ×1 at 0.2035 0.1985 0.7451; neighbours 4 O at 1.72–1.79 Å
Mo ×1 at 0.6514 0.7487 0.8979; neighbours 4 O at 1.72–1.84 Å
Mo ×1 at 0.8030 0.7999 0.2536; neighbours 4 O at 1.71–1.79 Å
Mo ×1 at 0.3447 0.2456 0.1074; neighbours 4 O at 1.72–1.84 Å
Mo ×1 at 0.2457 0.7535 0.4986; neighbours 4 O at 1.74–1.82 Å
O ×1 at 0.3566 0.3828 0.2227; neighbours 1 Mo at 1.84 Å, 2 Fe at 2.03–2.08 Å, 1 Na at 2.99 Å
O ×1 at 0.3002 0.9850 0.1762; neighbours 1 Mo at 1.77 Å, 1 Fe at 1.97 Å
O ×1 at 0.8496 0.6453 0.9575; neighbours 1 Mo at 1.72 Å, 2 Na at 2.35 Å
O ×1 at 0.2767 0.6117 0.3831; neighbours 1 Mo at 1.82 Å, 2 Fe at 2.10–2.12 Å
O ×1 at 0.7224 0.7446 0.4160; neighbours 1 Mo at 1.78 Å, 1 Fe at 1.98 Å
O ×1 at 0.7022 0.0038 0.8356; neighbours 1 Mo at 1.73 Å, 1 Fe at 2.06 Å
O ×1 at 0.6184 0.7142 0.1917; neighbours 1 Mo at 1.78 Å, 1 Fe at 1.99 Å, 1 Na at 2.60 Å
O ×1 at 0.2918 0.2676 0.5822; neighbours 1 Mo at 1.78 Å, 1 Fe at 1.97 Å
O ×1 at 0.5802 0.2872 0.9980; neighbours 1 Mo at 1.75 Å, 1 Fe at 2.13 Å, 1 Na at 2.83 Å
O ×1 at 0.0070 0.2480 0.4313; neighbours 1 Mo at 1.74 Å, 1 Fe at 2.05 Å
O ×1 at 0.6274 0.3356 0.3806; neighbours 1 Mo at 1.77 Å, 1 Fe at 2.09 Å, 1 Na at 2.67 Å
O ×1 at 0.8356 0.0557 0.2004; neighbours 1 Mo at 1.71 Å, 1 Na at 2.29 Å
O ×1 at 0.1522 0.3426 0.0408; neighbours 1 Mo at 1.72 Å, 2 Na at 2.38–2.41 Å
O ×1 at 0.3316 0.9980 0.4213; neighbours 1 Mo at 1.74 Å, 1 Fe at 2.03 Å
O ×1 at 0.6300 0.6316 0.7758; neighbours 1 Mo at 1.84 Å, 2 Fe at 1.99–2.17 Å, 1 Na at 2.91 Å
O ×1 at 0.0314 0.6693 0.2071; neighbours 1 Mo at 1.79 Å, 1 Fe at 1.97 Å, 1 Na at 2.77 Å
O ×1 at 0.3806 0.6669 0.6128; neighbours 1 Mo at 1.78 Å, 1 Fe at 2.03 Å, 1 Na at 2.69 Å
O ×1 at 0.6596 0.9996 0.5810; neighbours 1 Mo at 1.77 Å, 1 Fe at 1.99 Å
O ×1 at 0.3833 0.2796 0.8110; neighbours 1 Mo at 1.77 Å, 1 Fe at 2.02 Å, 1 Na at 2.59 Å
O ×1 at 0.1680 0.9410 0.7933; neighbours 1 Mo at 1.72 Å, 1 Na at 2.31 Å
O ×1 at 0.7198 0.4051 0.6073; neighbours 1 Mo at 1.81 Å, 2 Fe at 2.04–2.20 Å
O ×1 at 0.4148 0.7090 0.0139; neighbours 1 Mo at 1.80 Å, 1 Fe at 1.99 Å, 1 Na at 2.97 Å
O ×1 at 0.9782 0.3325 0.7898; neighbours 1 Mo at 1.79 Å, 1 Fe at 1.99 Å, 1 Na at 2.67 Å
O ×1 at 0.9854 0.7478 0.5726; neighbours 1 Mo at 1.75 Å, 1 Fe at 2.02 Å
Volume 254.2 Å³ per formula unit, formation energy -34.81 eV per formula unit

---

LaC2ClO7
Space group P2_1/c (No. 14), 44 atoms in the conventional cell
Cell: a = 5.987 Å, b = 14.152 Å, c = 7.574 Å, β = 93.89 °
La ×4 at 0.9018 0.8687 0.8493; neighbours 10 O at 2.31–3.41 Å, 2 Cl at 3.32–3.75 Å
C ×4 at 0.1841 0.9312 0.4639; neighbours 2 O at 1.16 Å
C ×4 at 0.5816 0.0389 0.0338; neighbours 2 O at 1.24–1.27 Å, 1 C at 1.54 Å
Cl ×4 at 0.6288 0.6668 0.8936; neighbours 1 O at 1.65 Å, 2 La at 3.32–3.75 Å
O ×4 at 0.2274 0.9289 0.6155; neighbours 1 C at 1.16 Å, 1 La at 2.85 Å
O ×4 at 0.1369 0.7622 0.0324; neighbours 1 O at 1.33 Å, 2 La at 2.43–3.41 Å
O ×4 at 0.9623 0.7771 0.1291; neighbours 1 O at 1.33 Å, 2 La at 2.49–2.69 Å
O ×4 at 0.8624 0.0670 0.6869; neighbours 1 C at 1.16 Å, 1 La at 3.07 Å
O ×4 at 0.7877 0.0190 0.0299; neighbours 1 C at 1.27 Å, 2 La at 2.57–2.64 Å
O ×4 at 0.4987 0.8864 0.9135; neighbours 1 C at 1.24 Å, 1 La at 2.51 Å
O ×4 at 0.7472 0.8907 0.5650; neighbours 1 Cl at 1.65 Å, 1 La at 2.31 Å
Volume 160.1 Å³ per formula unit, formation energy -16.26 eV per formula unit

---

K3TaI6
Space group Fm-3m (No. 225), 40 atoms in the conventional cell
Cell: a = 12.064 Å
K ×8 at 0.2500 0.2500 0.2500; neighbours 12 I at 4.27 Å
K ×4 at 0.5000 0.5000 0.5000; neighbours 6 I at 3.22 Å
Ta ×4 at 0.5000 0.0000 0.5000; neighbours 6 I at 2.81 Å
I ×24 at 0.0000 0.0000 0.2327; neighbours 1 Ta at 2.81 Å, 5 K at 3.22–4.27 Å
Volume 438.9 Å³ per formula unit, formation energy -10.30 eV per formula unit
Same arrangement of atoms: Na3CoF6, K3YCl6, K3CeCl6, K3BiBr6

---

Na4InGaSi2SO12
Space group P1 (No. 1), 126 atoms in the conventional cell
Cell: a = 8.908 Å, b = 8.909 Å, c = 21.641 Å, α = 89.27 °, β = 88.93 °, γ = 60.79 °
Na: neighbours 6 to 8 O at 2.28–3.05 Å
In: neighbours 6 O at 2.03–2.40 Å
Ga: neighbours 5 to 6 O at 1.82–2.24 Å
Si: neighbours 4 O at 1.61–1.66 Å
S: neighbours 4 O at 1.45–1.48 Å
O: neighbours 0 to 1 S at 1.45–1.48 Å, 0 to 1 Ga at 1.82–2.24 Å, 1 to 4 Na at 2.28–3.05 Å, 0 to 1 Si at 1.61–1.66 Å, 0 to 1 In at 2.03–2.40 Å
Volume 249.8 Å³ per formula unit, formation energy -49.17 eV per formula unit

---

Ni2AlS4
Space group Imma (No. 74), 28 atoms in the conventional cell
Cell: a = 6.822 Å, b = 6.902 Å, c = 9.468 Å
Al ×4 at 0.0000 0.0000 0.0000; neighbours 6 S at 2.38–2.41 Å
Ni ×4 at 0.7500 0.2500 0.7500; neighbours 6 S at 2.31 Å
Ni ×4 at 0.0000 0.5000 0.5000; neighbours 6 S at 2.37–2.44 Å
S ×8 at 0.0000 0.9758 0.2503; neighbours 3 Ni at 2.31–2.37 Å, 1 Al at 2.38 Å
S ×8 at 0.7536 0.2500 0.9938; neighbours 3 Ni at 2.31–2.44 Å, 2 Al at 2.41 Å
Volume 111.5 Å³ per formula unit, formation energy -4.29 eV per formula unit

---

TbHP4O12
Space group P2_1/c (No. 14), 72 atoms in the conventional cell
Cell: a = 13.650 Å, b = 7.082 Å, c = 9.623 Å, β = 101.24 °
Tb ×4 at 0.2705 0.4435 0.4400; neighbours 7 O at 2.28–2.43 Å
P ×4 at 0.0989 0.8259 0.3738; neighbours 4 O at 1.47–1.57 Å
P ×4 at 0.0992 0.3476 0.6872; neighbours 4 O at 1.47–1.61 Å
P ×4 at 0.3889 0.7098 0.2031; neighbours 4 O at 1.48–1.58 Å
P ×4 at 0.4057 0.0990 0.2899; neighbours 4 O at 1.48–1.59 Å
H ×4 at 0.2094 0.8702 0.5545; neighbours 1 O at 1.00 Å
O ×4 at 0.0541 0.9786 0.2621; neighbours 2 P at 1.56–1.61 Å
O ×4 at 0.0019 0.7311 0.4073; neighbours 2 P at 1.57–1.60 Å
O ×4 at 0.4196 0.8768 0.3123; neighbours 2 P at 1.58 Å
O ×4 at 0.4861 0.6741 0.1399; neighbours 2 P at 1.58 Å
O ×4 at 0.1665 0.6908 0.3247; neighbours 1 P at 1.47 Å, 1 Tb at 2.39 Å
O ×4 at 0.1595 0.4238 0.5888; neighbours 1 P at 1.47 Å, 1 Tb at 2.28 Å
O ×4 at 0.1406 0.2074 0.7956; neighbours 1 P at 1.47 Å, 1 Tb at 2.29 Å
O ×4 at 0.3667 0.5441 0.2862; neighbours 1 P at 1.48 Å, 1 Tb at 2.28 Å
O ×4 at 0.3097 0.7717 0.0816; neighbours 1 P at 1.49 Å, 1 Tb at 2.43 Å
O ×4 at 0.3847 0.1406 0.1356; neighbours 1 P at 1.49 Å, 1 Tb at 2.28 Å
O ×4 at 0.3360 0.1638 0.3797; neighbours 1 P at 1.48 Å, 1 Tb at 2.29 Å
O ×4 at 0.1452 0.9318 0.5105; neighbours 1 H at 1.00 Å, 1 P at 1.54 Å
Volume 228.1 Å³ per formula unit, formation energy -47.08 eV per formula unit

---

MgAl2O4
Space group P1 (No. 1), 98 atoms in the conventional cell
Cell: a = 5.668 Å, b = 5.690 Å, c = 32.613 Å, α = 85.23 °, β = 85.02 °, γ = 60.20 °
Mg: neighbours 4 to 6 O at 1.89–2.10 Å
Al: neighbours 4 to 6 O at 1.76–2.02 Å
O: neighbours 1 to 4 Al at 1.76–2.02 Å, 0 to 3 Mg at 1.89–2.10 Å
Volume 64.9 Å³ per formula unit, formation energy -23.66 eV per formula unit

## Relaxed crystal structure (±0.03 eV/atom)

### MgLuSe3
Space group P-1 (No. 2), 10 atoms in the conventional cell
Cell: a = 6.120 Å, b = 6.755 Å, c = 7.375 Å, α = 115.32 °, β = 103.39 °, γ = 103.55 °
Lu ×2 at 0.0239 0.9541 0.2086; neighbours 6 Se at 2.70–2.94 Å
Mg ×2 at 0.3456 0.6735 0.4560; neighbours 5 Se at 2.60–2.67 Å
Se ×2 at 0.9146 0.3316 0.1832; neighbours 1 Mg at 2.66 Å, 2 Lu at 2.85–2.88 Å
Se ×2 at 0.4027 0.2902 0.1844; neighbours 2 Mg at 2.61–2.67 Å, 2 Lu at 2.89–2.94 Å
Se ×2 at 0.6848 0.9123 0.3817; neighbours 2 Mg at 2.60–2.63 Å, 2 Lu at 2.70–2.75 Å
Volume 124.0 Å³ per formula unit, formation energy -1.360 eV/atom